Crystal structure (calculated, ±5 kJ/mol per atom)

ErNiPb
Space group Pnma (No. 62), 12 atoms in the conventional cell
Cell: a = 7.047 Å, b = 4.495 Å, c = 7.644 Å
Er ×4; neighbours 6 Ni at 3.00–3.28 Å, 6 Pb at 3.11–3.20 Å, 6 Er at 3.58–4.50 Å
Ni ×4; neighbours 4 Pb at 2.59–2.83 Å, 6 Er at 3.00–3.28 Å
Pb ×4; neighbours 4 Ni at 2.59–2.83 Å, 6 Er at 3.11–3.20 Å
Volume 60.5 Å³ per formula unit, formation energy -172 kJ/mol